Crystal structures (calculated, machine-learned potential, ±0.05 eV/atom)

LiCuSi2O5
Space group P2_1 (No. 4), 18 atoms in the conventional cell
Cell: a = 5.632 Å, b = 4.860 Å, c = 7.931 Å, β = 107.00 °
Li ×2 at 0.5610 0.6853 0.3167; neighbours 4 O at 1.94–2.15 Å
Cu ×2 at 0.4862 0.7258 0.8725; neighbours 2 O at 1.90–1.92 Å
Si ×2 at 0.8505 0.1835 0.5146; neighbours 4 O at 1.57–1.64 Å
Si ×2 at 0.9551 0.6626 0.0992; neighbours 4 O at 1.60–1.65 Å
O ×2 at 0.6101 0.2933 0.3739; neighbours 1 Si at 1.57 Å, 1 Cu at 1.90 Å, 1 Li at 1.96 Å
O ×2 at 0.6856 0.7346 0.1146; neighbours 1 Si at 1.60 Å, 1 Cu at 1.92 Å, 1 Li at 1.94 Å
O ×2 at 0.8240 0.2126 0.7141; neighbours 2 Si at 1.64 Å, 1 Li at 2.11 Å
O ×2 at 0.8991 0.8564 0.4855; neighbours 2 Si at 1.64 Å, 1 Li at 2.15 Å
O ×2 at 0.9651 0.3395 0.0486; neighbours 2 Si at 1.62 Å
Volume 103.8 Å³ per formula unit, formation energy -2.578 eV/atom

Al9BSi2O19
Space group Cm (No. 8), 62 atoms in the conventional cell
Cell: a = 14.923 Å, b = 5.730 Å, c = 7.573 Å, β = 92.47 °
Al ×2 at 0.0491 0.5000 0.1642; neighbours 4 O at 1.73–1.76 Å
Al ×2 at 0.4371 0.0000 0.6856; neighbours 4 O at 1.71–1.84 Å
Al ×4 at 0.1218 0.2568 0.8351; neighbours 6 O at 1.84–1.99 Å
Al ×4 at 0.3826 0.2474 0.3521; neighbours 6 O at 1.86–1.93 Å
Al ×2 at 0.2464 0.5000 0.1488; neighbours 5 O at 1.76–2.01 Å
Al ×2 at 0.2048 0.0000 0.5059; neighbours 4 O at 1.74–1.77 Å
Al ×2 at 0.2014 0.5000 0.5028; neighbours 4 O at 1.72–1.79 Å
Si ×2 at 0.2955 0.0000 0.0067; neighbours 4 O at 1.58–1.65 Å
Si ×2 at 0.0502 0.0000 0.1779; neighbours 4 O at 1.59–1.63 Å
B ×2 at 0.4761 0.5000 0.6381; neighbours 3 O at 1.36–1.39 Å
O ×2 at 0.0492 0.5000 0.7601; neighbours 3 Al at 1.74–1.84 Å
O ×2 at 0.4554 0.0000 0.2909; neighbours 3 Al at 1.73–1.86 Å
O ×2 at 0.1865 0.5000 0.9440; neighbours 3 Al at 1.76–1.87 Å
O ×2 at 0.3200 0.0000 0.4583; neighbours 3 Al at 1.77–1.90 Å
O ×2 at 0.4529 0.5000 0.2685; neighbours 1 Si at 1.63 Å, 2 Al at 1.91 Å
O ×2 at 0.0503 0.0000 0.7476; neighbours 1 B at 1.36 Å, 2 Al at 1.92 Å
O ×2 at 0.1922 0.0000 0.9270; neighbours 1 Si at 1.63 Å, 2 Al at 1.92 Å
O ×2 at 0.3051 0.5000 0.3934; neighbours 4 Al at 1.79–2.01 Å
O ×4 at 0.0520 0.2311 0.0521; neighbours 1 Si at 1.63 Å, 2 Al at 1.76–1.99 Å
O ×4 at 0.4381 0.2903 0.5808; neighbours 1 B at 1.39 Å, 2 Al at 1.84–1.90 Å
O ×4 at 0.3088 0.2299 0.1364; neighbours 1 Si at 1.65 Å, 2 Al at 1.81–1.93 Å
O ×4 at 0.1859 0.2528 0.6264; neighbours 3 Al at 1.72–1.88 Å
O ×2 at 0.3664 0.0000 0.8578; neighbours 1 Si at 1.58 Å, 1 Al at 1.71 Å
O ×2 at 0.1497 0.5000 0.2897; neighbours 3 Al at 1.74–1.83 Å
O ×2 at 0.1307 0.0000 0.3225; neighbours 1 Si at 1.59 Å, 1 Al at 1.74 Å
Volume 323.5 Å³ per formula unit, formation energy -3.364 eV/atom

Cs2CeAsS3Cl2
Space group Pnma (No. 62), 36 atoms in the conventional cell
Cell: a = 17.607 Å, b = 6.570 Å, c = 9.302 Å
Cs ×4 at 0.7193 0.7500 0.8377; neighbours 3 S at 3.38–3.46 Å, 4 Cl at 3.43–3.66 Å
Cs ×4 at 0.4278 0.7500 0.9607; neighbours 5 S at 3.38–3.76 Å, 4 Cl at 3.46–3.70 Å
Ce ×4 at 0.5597 0.7500 0.4303; neighbours 2 Cl at 2.84–2.86 Å, 7 S at 2.96–3.34 Å
As ×4 at 0.8627 0.7500 0.1249; neighbours 3 S at 2.23 Å
S ×4 at 0.9081 0.7500 0.9009; neighbours 1 As at 2.23 Å, 3 Ce at 3.10–3.34 Å, 2 Cs at 3.38 Å
S ×8 at 0.5618 0.5035 0.6980; neighbours 1 As at 2.24 Å, 2 Ce at 2.96 Å, 3 Cs at 3.46–3.76 Å
Cl ×4 at 0.3938 0.2500 0.8623; neighbours 1 Ce at 2.84 Å, 4 Cs at 3.43–3.55 Å
Cl ×4 at 0.2792 0.2500 0.5308; neighbours 1 Ce at 2.86 Å, 4 Cs at 3.43–3.70 Å
Volume 269.0 Å³ per formula unit, formation energy -1.767 eV/atom

TbP2O2
Space group C2 (No. 5), 40 atoms in the conventional cell
Cell: a = 17.089 Å, b = 7.319 Å, c = 6.249 Å, β = 100.75 °
Tb ×2 at 0.0000 0.7073 0.5000; neighbours 4 O at 2.27–2.31 Å, 2 P at 2.84 Å
Tb ×2 at 0.0000 0.1013 0.0000; neighbours 4 O at 2.21–2.39 Å
Tb ×4 at 0.2107 0.5771 0.5070; neighbours 3 O at 2.26–2.29 Å, 1 P at 2.76 Å
P ×4 at 0.1697 0.2967 0.2113; neighbours 1 O at 1.60 Å, 1 P at 2.23 Å, 1 Tb at 2.76 Å
P ×4 at 0.1242 0.0382 0.6205; neighbours 1 O at 1.64 Å, 2 P at 2.21–2.23 Å
P ×4 at 0.9204 0.2827 0.5722; neighbours 1 O at 1.65 Å, 2 P at 2.21–2.23 Å
P ×4 at 0.8829 0.8867 0.6919; neighbours 1 O at 1.67 Å, 1 P at 2.23 Å, 1 Tb at 2.84 Å
O ×4 at 0.1109 0.2530 0.9869; neighbours 1 P at 1.60 Å, 1 Tb at 2.21 Å
O ×4 at 0.0545 0.9415 0.7287; neighbours 1 P at 1.64 Å, 2 Tb at 2.31–2.39 Å
O ×4 at 0.9106 0.4759 0.4342; neighbours 1 P at 1.65 Å, 2 Tb at 2.27–2.29 Å
O ×4 at 0.2862 0.3433 0.6746; neighbours 1 P at 1.67 Å, 2 Tb at 2.26–2.28 Å
Volume 96.0 Å³ per formula unit, formation energy -1.762 eV/atom

CaEr4Zr4O14
Space group Pm (No. 6), 23 atoms in the conventional cell
Cell: a = 7.873 Å, b = 3.421 Å, c = 12.060 Å, β = 97.79 °
Ca ×1 at 0.4546 0.5000 0.6414; neighbours 6 O at 2.15–2.41 Å
Er ×1 at 0.7972 0.0000 0.2489; neighbours 6 O at 2.14–2.48 Å
Er ×1 at 0.9320 0.5000 0.5796; neighbours 5 O at 2.24–2.31 Å
Er ×1 at 0.2618 0.0000 0.2308; neighbours 6 O at 2.20–2.26 Å
Er ×1 at 0.5151 0.5000 0.0067; neighbours 4 O at 2.15–2.38 Å
Zr ×1 at 0.0402 0.5000 0.0123; neighbours 7 O at 2.07–2.35 Å
Zr ×1 at 0.5374 0.5000 0.4035; neighbours 6 O at 2.03–2.18 Å
Zr ×1 at 0.7572 0.0000 0.8039; neighbours 7 O at 2.11–2.22 Å
Zr ×1 at 0.2028 0.0000 0.7914; neighbours 7 O at 2.08–2.22 Å
O ×1 at 0.0037 0.0000 0.1250; neighbours 2 Zr at 2.23 Å, 2 Er at 2.25–2.35 Å
O ×1 at 0.8019 0.5000 0.3982; neighbours 1 Zr at 2.09 Å, 3 Er at 2.29–2.48 Å
O ×1 at 0.9584 0.0000 0.7002; neighbours 2 Zr at 2.08–2.15 Å, 2 Er at 2.24 Å
O ×1 at 0.5261 0.0000 0.5143; neighbours 2 Zr at 2.18 Å, 2 Ca at 2.41 Å
O ×1 at 0.7569 0.5000 0.9211; neighbours 3 Zr at 2.22–2.35 Å, 1 Er at 2.28 Å
O ×1 at 0.2458 0.5000 0.8989; neighbours 3 Zr at 2.15–2.26 Å, 1 Er at 2.33 Å
O ×1 at 0.7273 0.5000 0.7003; neighbours 2 Zr at 2.11 Å, 1 Ca at 2.17 Å, 1 Er at 2.31 Å
O ×1 at 0.0090 0.0000 0.9087; neighbours 4 Zr at 2.11–2.22 Å
O ×1 at 0.4766 0.0000 0.7795; neighbours 2 Zr at 2.18 Å, 2 Ca at 2.38 Å
O ×1 at 0.7039 0.5000 0.1529; neighbours 3 Er at 2.14 Å
O ×1 at 0.2781 0.5000 0.1100; neighbours 1 Zr at 2.07 Å, 3 Er at 2.26–2.38 Å
O ×1 at 0.2821 0.5000 0.3465; neighbours 1 Zr at 2.03 Å, 2 Er at 2.20 Å
O ×1 at 0.5367 0.0000 0.2970; neighbours 2 Zr at 2.14 Å, 2 Er at 2.20 Å
O ×1 at 0.1952 0.5000 0.6787; neighbours 1 Ca at 2.15 Å, 2 Zr at 2.18 Å, 1 Er at 2.25 Å
Volume 321.8 Å³ per formula unit, formation energy -3.514 eV/atom

Np3Se5
Space group Pnma (No. 62), 32 atoms in the conventional cell
Cell: a = 12.267 Å, b = 8.313 Å, c = 7.728 Å
Np ×8 at 0.6781 0.0006 0.4760; neighbours 8 Se at 2.95–3.14 Å
Np ×4 at 0.9937 0.2500 0.4282; neighbours 8 Se at 2.78–3.84 Å
Se ×8 at 0.9013 0.5426 0.3330; neighbours 4 Np at 2.78–2.97 Å
Se ×4 at 0.9994 0.2500 0.0413; neighbours 5 Np at 2.99–3.06 Å
Se ×4 at 0.8147 0.2500 0.6722; neighbours 5 Np at 2.89–3.14 Å
Se ×4 at 0.7165 0.2500 0.1967; neighbours 6 Np at 2.90–3.84 Å
Volume 197.0 Å³ per formula unit, formation energy -1.746 eV/atom

ZnLa2TiO6
Space group R-3 (No. 148), 30 atoms in the conventional cell
Cell: a = 5.605 Å, c = 13.366 Å
La ×6 at 0.0000 0.0000 0.2502; neighbours 12 O at 2.39–3.21 Å
Ti ×3 at 0.6667 0.3333 0.3333; neighbours 6 O at 1.94 Å
Zn ×3 at 0.0000 0.0000 0.5000; neighbours 6 O at 2.07 Å
O ×18 at 0.1001 0.7531 0.5848; neighbours 1 Ti at 1.94 Å, 1 Zn at 2.07 Å, 4 La at 2.39–3.21 Å
Volume 121.2 Å³ per formula unit, formation energy -3.316 eV/atom
Same arrangement of atoms: Ba2PrNbO6, MgLa2SnO6, Ba2PrSbO6, MgLa2TiO6

LiNd2Si2
Space group P4/mbm (No. 127), 10 atoms in the conventional cell
Cell: a = 7.363 Å, c = 4.243 Å
Li ×2 at 0.5000 0.5000 0.0000; neighbours 4 Si at 2.96 Å, 8 Nd at 3.44 Å
Nd ×4 at 0.6799 0.1799 0.5000; neighbours 6 Si at 3.01–3.07 Å, 4 Li at 3.44 Å, 7 Nd at 3.75–4.24 Å
Si ×4 at 0.1151 0.6151 0.0000; neighbours 1 Si at 2.40 Å, 2 Li at 2.96 Å, 6 Nd at 3.01–3.07 Å
Volume 115.0 Å³ per formula unit, formation energy -0.650 eV/atom
Same arrangement of atoms: Pr2InGe2, MgY2Ge2, MgCe2Si2, MgGd2Si2

* * *

RCuSi4O10, R = Mg, Ca and Sr, space group P4/ncc (No. 130) (±0.03 eV/atom)

MgCuSi4O10: a 7.143 Å; c 14.625 Å; R–O distance 2.12 Å; formation energy -2.851 eV/atom. CaCuSi4O10: a 7.293 Å; c 15.082 Å; R–O distance 2.36 Å; formation energy -2.957 eV/atom. SrCuSi4O10: a 7.365 Å; c 15.549 Å; R–O distance 2.51 Å; formation energy -2.963 eV/atom.

* * *

Polymorphs of Li2CuSi4O10 (±3 kcal/mol)

A) P-1, 202.6 Å³ per formula unit, relative energy 4.3 kcal/mol; a = 7.721 Å, b = 10.325 Å, c = 10.891 Å, α = 70.1 °, β = 86.6 °, γ = 83.3 °
   Li: 3 to 5 O at 1.85–2.42 Å
   Cu: 4 O at 1.89–1.96 Å
   Si: 4 O at 1.57–1.66 Å
   O: 1 to 2 Si at 1.57–1.66 Å, 0 to 2 Li at 1.85–2.42 Å, 0 to 1 Cu at 1.89–1.96 Å

B) P2_1/m, 204.3 Å³ per formula unit, relative energy 7.7 kcal/mol; a = 10.453 Å, b = 7.578 Å, c = 10.955 Å, β = 109.7 °
   Li: 4 to 5 O at 1.97–2.41 Å
   Cu: 4 O at 1.90–1.93 Å
   Si: 4 O at 1.57–1.66 Å
   O: 1 to 2 Si at 1.57–1.66 Å, 0 to 2 Li at 1.97–2.41 Å, 0 to 1 Cu at 1.90–1.93 Å

C) P-1, 193.5 Å³ per formula unit, relative energy 0.0 kcal/mol; a = 6.629 Å, b = 7.513 Å, c = 9.235 Å, α = 104.8 °, β = 97.4 °, γ = 115.3 °
   Li: 4 to 5 O at 1.88–2.31 Å
   Cu: 4 O at 1.94–1.99 Å
   Si: 4 O at 1.58–1.65 Å
   O: 1 to 2 Si at 1.58–1.65 Å, 0 to 1 Li at 1.88–2.31 Å, 0 to 1 Cu at 1.94–1.99 Å

D) P2_12_12_1, 224.7 Å³ per formula unit, relative energy 10.1 kcal/mol; a = 6.738 Å, b = 9.418 Å, c = 14.161 Å
   Li: 3 to 4 O at 1.87–2.24 Å
   Cu: 4 O at 1.87–2.06 Å
   Si: 4 O at 1.58–1.65 Å
   O: 1 to 2 Si at 1.58–1.65 Å, 0 to 2 Li at 1.87–2.24 Å, 0 to 1 Cu at 1.87–2.06 Å

* * *

XCuSi, X = Ce, Pr, Nd, Sm, Gd, Tb, Dy, Ho, Er, Tm and Lu, space group P6_3/mmc (No. 194) (±0.05 eV/atom)

compound,a (Å),c (Å),volume per formula unit (Å³),shortest distance from X (Å),formation energy (eV/atom)
CeCuSi,4.179,7.933,60.0,3.12,-0.659
PrCuSi,4.206,7.894,60.5,3.13,-0.669
NdCuSi,4.194,7.806,59.5,3.11,-0.674
SmCuSi,4.169,7.684,57.8,3.08,-0.683
GdCuSi,4.152,7.573,56.5,3.05,-0.688
TbCuSi,4.142,7.474,55.5,3.03,-0.702
DyCuSi,4.138,7.399,54.9,3.02,-0.708
HoCuSi,4.131,7.332,54.2,3.01,-0.713
ErCuSi,4.122,7.277,53.5,3.00,-0.714
TmCuSi,4.114,7.238,53.1,2.99,-0.698
LuCuSi,4.094,7.143,51.8,2.96,-0.673

* * *

Polymorphs of Cu2SiS3 (±0.9 kcal/mol)

1) Cmc2_1, 105.2 Å³ per formula unit, energy above the lowest 0.0 kcal/mol; a = 10.930 Å, b = 6.388 Å, c = 6.028 Å
   Cu (0.660, 0.838, 0.019): 4 S at 2.28–2.33 Å
   Si (0.500, 0.331, 0.989): 4 S at 2.08–2.23 Å
   S (0.661, 0.821, 0.397): 1 Si at 2.08 Å, 3 Cu at 2.28–2.33 Å
   S (0.500, 0.650, 0.859): 2 Si at 2.19–2.23 Å, 2 Cu at 2.33 Å

2) Cc, 104.9 Å³ per formula unit, energy above the lowest 0.0 kcal/mol; a = 6.304 Å, b = 11.175 Å, c = 6.255 Å, β = 107.7 °
   Cu (0.502, 0.745, 0.998): 4 S at 2.28–2.33 Å
   Cu (0.502, 0.910, 0.501): 4 S at 2.28–2.35 Å
   Si (0.026, 0.916, 0.021): 4 S at 2.08–2.23 Å
   S (0.884, 0.764, 0.116): 1 Si at 2.08 Å, 3 Cu at 2.28–2.31 Å
   S (0.892, 0.926, 0.648): 2 Si at 2.20–2.23 Å, 2 Cu at 2.33–2.35 Å
   S (0.372, 0.917, 0.114): 1 Si at 2.08 Å, 3 Cu at 2.29 Å

3) Fdd2, 105.0 Å³ per formula unit, energy above the lowest 0.6 kcal/mol; a = 7.398 Å, b = 22.345 Å, c = 10.165 Å
   Cu (0.493, 0.328, 0.415): 4 S at 2.27–2.36 Å
   Cu (0.500, 0.500, 0.919): 4 S at 2.30–2.36 Å
   Cu (0.500, 0.500, 0.413): 4 S at 2.28 Å
   Si (0.981, 0.666, 0.417): 4 S at 2.07–2.23 Å
   S (0.485, 0.587, 0.786): 2 Si at 2.21–2.23 Å, 2 Cu at 2.36 Å
   S (0.996, 0.259, 0.298): 1 Si at 2.08 Å, 3 Cu at 2.27–2.30 Å
   S (0.489, 0.414, 0.293): 1 Si at 2.07 Å, 3 Cu at 2.28–2.29 Å

* * *

Crystal structure (±0.03 eV per atom)

Li2Cu2Si4O11
Space group P-1 (No. 2), 38 atoms in the conventional cell
Cell: a = 7.020 Å, b = 7.638 Å, c = 8.483 Å, α = 96.86 °, β = 103.07 °, γ = 110.74 °
Li ×2 at 0.3659 0.2173 0.7922; neighbours 5 O at 1.94–2.44 Å
Li ×2 at 0.8378 0.2518 0.8421; neighbours 5 O at 1.95–2.23 Å
Cu ×2 at 0.1144 0.3909 0.6116; neighbours 5 O at 1.92–2.39 Å
Cu ×2 at 0.6356 0.3863 0.5966; neighbours 5 O at 1.93–2.39 Å
Si ×2 at 0.7618 0.6086 0.9663; neighbours 4 O at 1.57–1.65 Å
Si ×2 at 0.0528 0.7867 0.7664; neighbours 4 O at 1.61–1.63 Å
Si ×2 at 0.4850 0.7823 0.7851; neighbours 4 O at 1.60–1.63 Å
Si ×2 at 0.2157 0.0217 0.4002; neighbours 4 O at 1.59–1.66 Å
O ×2 at 0.1735 0.3970 0.8447; neighbours 1 Si at 1.57 Å, 1 Cu at 1.92 Å, 2 Li at 2.21–2.31 Å
O ×2 at 0.6048 0.7276 0.9483; neighbours 2 Si at 1.63–1.65 Å, 1 Li at 2.14 Å
O ×2 at 0.6697 0.4075 0.8341; neighbours 1 Si at 1.61 Å, 2 Li at 1.95–2.03 Å, 1 Cu at 1.95 Å
O ×2 at 0.9826 0.7516 0.9339; neighbours 2 Si at 1.63–1.65 Å, 1 Li at 2.04 Å
O ×2 at 0.3090 0.8560 0.8271; neighbours 2 Si at 1.62 Å
O ×2 at 0.6562 0.9644 0.7433; neighbours 2 Si at 1.62–1.66 Å, 1 Li at 2.06 Å
O ×2 at 0.3484 0.1936 0.5587; neighbours 1 Si at 1.60 Å, 1 Li at 1.94 Å, 1 Cu at 1.96 Å
O ×2 at 0.3901 0.6001 0.6331; neighbours 1 Si at 1.60 Å, 2 Cu at 1.93–1.98 Å
O ×2 at 0.8367 0.1933 0.5780; neighbours 1 Si at 1.59 Å, 2 Cu at 1.93–2.39 Å, 1 Li at 2.23 Å
O ×2 at 0.0085 0.9636 0.7003; neighbours 2 Si at 1.62–1.66 Å, 1 Li at 2.44 Å
O ×2 at 0.9232 0.5941 0.6241; neighbours 1 Si at 1.61 Å, 3 Cu at 1.98–2.39 Å
Volume 202.2 Å³ per formula unit, formation energy -48.81 eV per formula unit